Polymorphs of BaMgCoCuYO5 (calculated, ±7 meV/atom)

1) P1, 139.3 Å³ per formula unit, relative energy 0 meV/atom; a = 3.561 Å, b = 4.390 Å, c = 9.172 Å, α = 103.7 °, β = 91.0 °, γ = 91.1 °
   Ba: 9 O at 2.59–3.62 Å
   Y: 6 O at 2.24–2.34 Å
   Mg: 4 O at 1.96–2.02 Å
   Co: 5 O at 2.02–2.28 Å
   Cu: 2 O at 1.79–1.82 Å
   O: 0 to 2 Co at 2.02–2.28 Å, 0 to 2 Y at 2.24–2.34 Å, 0 to 4 Ba at 2.59–3.62 Å, 0 to 1 Cu at 1.79–1.82 Å, 0 to 2 Mg at 1.96–2.02 Å
2) Cm, 131.0 Å³ per formula unit, relative energy 45 meV/atom; a = 19.229 Å, b = 4.073 Å, c = 3.351 Å, β = 93.4 °
   Ba: 7 O at 2.62–2.89 Å
   Y: 6 O at 2.14–2.44 Å
   Mg: 5 O at 1.98–2.07 Å
   Co: 6 O at 2.02–2.46 Å
   Cu: 3 O at 2.04–2.12 Å
   O: 0 to 2 Mg at 1.98–2.07 Å, 0 to 2 Co at 2.02–2.46 Å, 0 to 4 Ba at 2.62–2.89 Å, 0 to 2 Y at 2.14–2.44 Å, 0 to 2 Cu at 2.04–2.12 Å
3) Cm, 131.9 Å³ per formula unit, relative energy 65 meV/atom; a = 19.284 Å, b = 4.109 Å, c = 3.329 Å, β = 90.1 °
   Ba: 7 O at 2.64–2.96 Å
   Y: 6 O at 2.15–2.47 Å
   Mg: 5 O at 2.07–2.31 Å
   Co: 5 O at 1.99–2.10 Å
   Cu: 3 O at 2.06–2.09 Å
   O: 0 to 2 Co at 1.99–2.10 Å, 0 to 2 Mg at 2.07–2.31 Å, 0 to 4 Ba at 2.64–2.96 Å, 0 to 2 Y at 2.15–2.47 Å, 0 to 2 Cu at 2.06–2.09 Å